# Crystal structure (computed, ±0.05 eV/atom)

BaZnSn2
Space group Cmcm (No. 63), 16 atoms in the conventional cell
Cell: a = 5.351 Å, b = 18.826 Å, c = 4.793 Å
Ba ×4 at 0.0000 0.3958 0.2500
Zn ×4 at 0.0000 0.0188 0.2500
Sn ×4 at 0.5000 0.2444 0.2500
Sn ×4 at 0.0000 0.1636 0.2500
Volume 120.7 Å³ per formula unit, formation energy -0.347 eV/atom

---

# Crystal structures (±0.9 kcal/mol per atom)

### BaU2Te5
Space group I4/mcm (No. 140), 32 atoms in the conventional cell
Cell: a = 8.340 Å, c = 14.520 Å
Ba ×4; neighbours 10 Te at 3.58–3.63 Å, 8 U at 4.81 Å
U ×8; neighbours 8 Te at 3.07–3.21 Å, 5 U at 3.61–4.47 Å, 4 Ba at 4.81 Å
Te ×16; neighbours 3 U at 3.07–3.21 Å, 2 Ba at 3.58 Å
Te ×4; neighbours 4 U at 3.16 Å, 2 Ba at 3.63 Å
Volume 252.5 Å³ per formula unit, formation energy -245 kcal/mol

### BaUTe6
Space group P2_1/c (No. 14), 32 atoms in the conventional cell
Cell: a = 8.827 Å, b = 15.007 Å, c = 8.081 Å, β = 91.66 °
Ba ×4; neighbours 11 Te at 3.49–4.25 Å, 1 U at 5.00 Å
U ×4; neighbours 9 Te at 3.11–3.18 Å, 2 U at 4.04 Å, 1 Ba at 5.00 Å
Te ×4; neighbours 2 Te at 2.82–3.25 Å, 2 U at 3.17 Å, 2 Ba at 3.49–4.25 Å
Te ×4; neighbours 2 Te at 2.82–3.25 Å, 1 U at 3.12 Å, 2 Ba at 3.63–3.85 Å
Te ×4; neighbours 2 Te at 2.86–3.17 Å, 1 U at 3.12 Å, 2 Ba at 3.53–3.77 Å
Te ×4; neighbours 2 Te at 2.86–3.12 Å, 2 U at 3.15–3.18 Å, 1 Ba at 3.52 Å
Te ×4; neighbours 2 Te at 2.87–3.17 Å, 2 U at 3.15–3.18 Å, 2 Ba at 3.60–4.08 Å
Te ×4; neighbours 2 Te at 2.87–3.12 Å, 1 U at 3.11 Å, 2 Ba at 3.58–3.88 Å
Volume 267.5 Å³ per formula unit, formation energy -177 kcal/mol